## Relaxed crystal structures (calculated, machine-learned potential, ±0.7 kcal/mol per atom)

Sm3SOF5
Space group Pm (No. 6), 20 atoms in the conventional cell
Cell: a = 9.488 Å, b = 3.745 Å, c = 9.538 Å, β = 119.58 °
Sm ×1 at 0.5832 0.5000 0.8671; neighbours 2 O at 2.34–2.38 Å, 5 F at 2.38–2.45 Å, 2 S at 2.92 Å
Sm ×1 at 0.1321 0.5000 0.7278; neighbours 1 O at 2.27 Å, 6 F at 2.32–2.51 Å, 2 S at 2.91 Å
Sm ×1 at 0.2991 0.5000 0.4157; neighbours 1 O at 2.28 Å, 6 F at 2.32–2.48 Å, 2 S at 2.91 Å
Sm ×1 at 0.4047 0.0000 0.1049; neighbours 5 F at 2.33–2.46 Å, 2 O at 2.34 Å, 2 S at 3.03 Å
Sm ×1 at 0.8774 0.0000 0.2858; neighbours 7 F at 2.33–2.42 Å, 2 S at 2.90 Å
Sm ×1 at 0.7048 0.0000 0.5962; neighbours 5 F at 2.33–2.52 Å, 2 O at 2.35 Å, 2 S at 3.02 Å
S ×1 at 0.6702 0.5000 0.3324; neighbours 6 Sm at 2.90–3.03 Å
S ×1 at 0.3273 0.0000 0.6623; neighbours 6 Sm at 2.91 Å
O ×1 at 0.5643 0.5000 0.6127; neighbours 4 Sm at 2.28–2.35 Å
O ×1 at 0.3835 0.5000 0.9484; neighbours 4 Sm at 2.27–2.38 Å
F ×1 at 0.8417 0.5000 0.1205; neighbours 3 Sm at 2.36–2.45 Å
F ×1 at 0.8857 0.5000 0.7238; neighbours 3 Sm at 2.32–2.42 Å
F ×1 at 0.2763 0.5000 0.1621; neighbours 3 Sm at 2.32–2.44 Å
F ×1 at 0.1443 0.0000 0.8814; neighbours 3 Sm at 2.33 Å
F ×1 at 0.1220 0.0000 0.2849; neighbours 3 Sm at 2.33–2.41 Å
F ×1 at 0.7286 0.0000 0.8509; neighbours 3 Sm at 2.33–2.38 Å
F ×1 at 0.0469 0.5000 0.4338; neighbours 4 Sm at 2.42–2.51 Å
F ×1 at 0.4301 0.0000 0.3746; neighbours 4 Sm at 2.38–2.46 Å
F ×1 at 0.6220 0.0000 0.0465; neighbours 4 Sm at 2.37–2.44 Å
F ×1 at 0.9559 0.0000 0.5683; neighbours 4 Sm at 2.42–2.52 Å
Volume 147.3 Å³ per formula unit, formation energy -919 kcal/mol

---

Te2SO4F6
Space group P2_12_12_1 (No. 19), 52 atoms in the conventional cell
Cell: a = 8.769 Å, b = 9.004 Å, c = 9.645 Å
Te ×4 at 0.0423 0.6495 0.0325; neighbours 3 F at 1.84–1.90 Å, 2 O at 2.24–2.30 Å
Te ×4 at 0.5589 0.3300 0.0825; neighbours 3 F at 1.84–1.87 Å, 2 O at 2.32 Å
S ×4 at 0.8379 0.4543 0.2828; neighbours 4 O at 1.46–1.48 Å
O ×4 at 0.5449 0.6550 0.8237; neighbours 1 S at 1.48 Å, 1 Te at 2.24 Å
O ×4 at 0.3632 0.9994 0.8627; neighbours 1 S at 1.48 Å, 1 Te at 2.30 Å
O ×4 at 0.6849 0.3849 0.2877; neighbours 1 S at 1.48 Å, 1 Te at 2.32 Å
O ×4 at 0.8419 0.5831 0.3746; neighbours 1 S at 1.46 Å, 1 Te at 2.32 Å
F ×4 at 0.4952 0.0266 0.3976; neighbours 1 Te at 1.84 Å
F ×4 at 0.3480 0.4288 0.6774; neighbours 1 Te at 1.84 Å
F ×4 at 0.8880 0.1941 0.0310; neighbours 1 Te at 1.87 Å
F ×4 at 0.5842 0.0314 0.0622; neighbours 1 Te at 1.90 Å
F ×4 at 0.7305 0.7826 0.0339; neighbours 1 Te at 1.87 Å
F ×4 at 0.9248 0.2202 0.7749; neighbours 1 Te at 1.87 Å
Volume 190.4 Å³ per formula unit, formation energy -542 kcal/mol